## Crystal structures (computed, ±0.03 eV per atom)

### Li9Ni7Cr12O48
Space group P1 (No. 1), 76 atoms in the conventional cell
Cell: a = 4.948 Å, b = 10.021 Å, c = 17.031 Å, α = 90.55 °, β = 90.22 °, γ = 90.31 °
Li: neighbours 5 to 6 O at 1.95–2.45 Å
Cr: neighbours 4 O at 1.60–1.73 Å
Ni: neighbours 5 to 6 O at 1.87–2.09 Å
O: neighbours 1 Cr at 1.60–1.73 Å, 0 to 2 Ni at 1.87–2.09 Å, 0 to 2 Li at 1.95–2.45 Å
Volume 844.5 Å³ per formula unit, formation energy -130.73 eV per formula unit

### Li3Ni2Cr3O12
Space group P2_1/c (No. 14), 80 atoms in the conventional cell
Cell: a = 8.551 Å, b = 9.063 Å, c = 14.627 Å, β = 124.33 °
Li ×4 at 0.8831 0.9111 0.8057; neighbours 4 O at 1.88–2.08 Å
Li ×4 at 0.2202 0.4900 0.1569; neighbours 4 O at 1.87–2.08 Å
Li ×4 at 0.4690 0.2212 0.3241; neighbours 5 O at 1.94–2.17 Å
Cr ×4 at 0.0520 0.7508 0.0118; neighbours 4 O at 1.65 Å
Cr ×4 at 0.7639 0.6193 0.6465; neighbours 4 O at 1.63–1.76 Å
Cr ×4 at 0.4682 0.8800 0.3535; neighbours 4 O at 1.62–1.67 Å
Ni ×4 at 0.8535 0.9699 0.6117; neighbours 6 O at 1.98–2.11 Å
Ni ×4 at 0.3804 0.0295 0.1189; neighbours 6 O at 1.94–2.09 Å
O ×4 at 0.1139 0.1226 0.0524; neighbours 1 Cr at 1.65 Å, 1 Li at 2.08 Å, 1 Ni at 2.09 Å
O ×4 at 0.6530 0.1245 0.5923; neighbours 1 Cr at 1.62 Å, 1 Ni at 2.11 Å
O ×4 at 0.9500 0.3341 0.8884; neighbours 1 Cr at 1.66 Å, 1 Li at 2.00 Å, 1 Ni at 2.08 Å
O ×4 at 0.3758 0.4220 0.3032; neighbours 1 Cr at 1.76 Å, 2 Li at 1.87–1.94 Å, 1 Ni at 1.98 Å
O ×4 at 0.0126 0.6293 0.9165; neighbours 1 Cr at 1.66 Å, 1 Li at 1.97 Å, 1 Ni at 2.02 Å
O ×4 at 0.7690 0.8098 0.6666; neighbours 1 Cr at 1.75 Å, 2 Li at 1.92–2.13 Å, 1 Ni at 1.98 Å
O ×4 at 0.6367 0.5914 0.5133; neighbours 1 Cr at 1.63 Å, 1 Ni at 1.94 Å
O ×4 at 0.3680 0.0040 0.2510; neighbours 1 Cr at 1.67 Å, 2 Li at 1.97–2.17 Å, 1 Ni at 2.01 Å
O ×4 at 0.4797 0.7196 0.3032; neighbours 1 Cr at 1.66 Å, 1 Ni at 2.04 Å, 1 Li at 2.14 Å
O ×4 at 0.2634 0.8233 0.0653; neighbours 1 Cr at 1.65 Å, 1 Ni at 2.06 Å, 1 Li at 2.13 Å
O ×4 at 0.9720 0.5303 0.7252; neighbours 1 Cr at 1.68 Å, 1 Li at 1.88 Å, 1 Ni at 2.05 Å
O ×4 at 0.6887 0.9397 0.4446; neighbours 1 Cr at 1.67 Å, 1 Ni at 2.04 Å, 1 Li at 2.08 Å
Volume 234.0 Å³ per formula unit, formation energy -35.27 eV per formula unit

### Li3Ni3CrO8
Space group C2/m (No. 12), 30 atoms in the conventional cell
Cell: a = 10.003 Å, b = 5.611 Å, c = 5.728 Å, β = 124.34 °
Li ×4 at 0.7500 0.7500 0.0000; neighbours 6 O at 2.05–2.12 Å
Li ×2 at 0.5000 0.0000 0.0000; neighbours 6 O at 2.07–2.18 Å
Cr ×2 at 0.0000 0.0000 0.5000; neighbours 6 O at 1.95 Å
Ni ×2 at 0.5000 0.0000 0.5000; neighbours 6 O at 1.87 Å
Ni ×4 at 0.7500 0.2500 0.5000; neighbours 6 O at 1.90–2.09 Å
O ×4 at 0.7261 0.0000 0.7009; neighbours 3 Ni at 1.87–1.91 Å, 2 Li at 2.12 Å
O ×8 at 0.5031 0.7599 0.7289; neighbours 2 Ni at 1.87–2.09 Å, 1 Cr at 1.95 Å, 2 Li at 2.05–2.07 Å
O ×4 at 0.7373 0.5000 0.7108; neighbours 2 Ni at 1.90 Å, 1 Cr at 1.96 Å, 3 Li at 2.12–2.18 Å
Volume 132.7 Å³ per formula unit, formation energy -24.79 eV per formula unit

### Li4NiCr3O8
Space group C2/m (No. 12), 32 atoms in the conventional cell
Cell: a = 10.090 Å, b = 5.727 Å, c = 5.021 Å, β = 109.83 °
Li ×4 at 0.7454 0.0000 0.9867; neighbours 6 O at 2.05–2.20 Å
Li ×4 at 0.7500 0.7500 0.5000; neighbours 6 O at 2.09–2.14 Å
Cr ×4 at 0.5000 0.2460 0.0000; neighbours 6 O at 1.96–1.99 Å
Cr ×2 at 0.5000 0.5000 0.5000; neighbours 6 O at 1.98–2.00 Å
Ni ×2 at 0.5000 0.0000 0.5000; neighbours 6 O at 1.93–2.08 Å
O ×4 at 0.3809 0.0000 0.7662; neighbours 2 Cr at 1.96 Å, 3 Li at 2.06–2.09 Å, 1 Ni at 2.08 Å
O ×4 at 0.3862 0.5000 0.7569; neighbours 3 Cr at 1.99 Å, 3 Li at 2.10 Å
O ×8 at 0.3903 0.2437 0.2617; neighbours 1 Ni at 1.93 Å, 2 Cr at 1.98 Å, 3 Li at 2.05–2.20 Å
Volume 136.5 Å³ per formula unit, formation energy -35.14 eV per formula unit

* * *

Li5Ni3Cr2O10
Space group P-1 (No. 2), 20 atoms in the conventional cell
Cell: a = 4.988 Å, b = 4.994 Å, c = 7.552 Å, α = 109.08 °, β = 100.91 °, γ = 100.65 °
Li ×2 at 0.2099 0.9073 0.4005
Li ×2 at 0.3993 0.2961 0.7943
Li ×1 at 0.5000 0.5000 0.5000
Cr ×2 at 0.1111 0.6981 0.6939
Ni ×1 at 0.0000 0.5000 0.0000
Ni ×2 at 0.6981 0.8947 0.8993
O ×2 at 0.0501 0.0744 0.8427
O ×2 at 0.3243 0.6921 0.9420
O ×2 at 0.1327 0.3255 0.5480
O ×2 at 0.2160 0.4885 0.2321
O ×2 at 0.4291 0.8854 0.6571
Volume 168.3 Å³ per formula unit, formation energy -37.75 eV per formula unit

---

Li2Ni2Cr3O12
Space group Pbcn (No. 60), 76 atoms in the conventional cell
Cell: a = 12.467 Å, b = 8.960 Å, c = 8.938 Å
Li ×8 at 0.3122 0.7197 0.2722
Cr ×4 at 0.5000 0.9604 0.2500
Cr ×8 at 0.3547 0.6024 0.6034
Ni ×8 at 0.3822 0.7521 0.9683
O ×8 at 0.4765 0.6470 0.5585
O ×8 at 0.4360 0.0633 0.3700
O ×8 at 0.4104 0.8503 0.1653
O ×8 at 0.3387 0.5820 0.1053
O ×8 at 0.3257 0.6681 0.7711
O ×8 at 0.2729 0.6742 0.4755
Volume 249.6 Å³ per formula unit, formation energy -32.55 eV per formula unit

---

Li3NiCr2O6
Space group C2/m (No. 12), 24 atoms in the conventional cell
Cell: a = 12.698 Å, b = 2.862 Å, c = 5.778 Å, β = 103.55 °
Li ×2 at 0.0000 0.0000 0.5000
Li ×4 at 0.3334 0.0000 0.1612
Cr ×4 at 0.3324 0.0000 0.6711
Ni ×2 at 0.0000 0.0000 0.0000
O ×4 at 0.3337 0.5000 0.9027
O ×4 at 0.1709 0.0000 0.5686
O ×4 at 0.0081 0.5000 0.2324
Volume 102.1 Å³ per formula unit, formation energy -25.49 eV per formula unit

---

Li4NiCr3O8
Space group P-1 (No. 2), 32 atoms in the conventional cell
Cell: a = 5.054 Å, b = 5.777 Å, c = 10.339 Å, α = 105.56 °, β = 94.73 °, γ = 107.21 °
Li ×1 at 0.0000 0.5000 0.0000
Li ×2 at 0.0025 0.6242 0.7582
Li ×2 at 0.9975 0.2474 0.4952
Li ×1 at 0.0000 0.0000 0.0000
Li ×2 at 0.0055 0.1309 0.7477
Cr ×2 at 0.4993 0.3142 0.3737
Cr ×2 at 0.5048 0.0631 0.8769
Cr ×2 at 0.5056 0.1878 0.6268
Ni ×2 at 0.5012 0.5612 0.8761
O ×2 at 0.2719 0.5359 0.4398
O ×2 at 0.7178 0.5894 0.3064
O ×2 at 0.2892 0.2942 0.9401
O ×2 at 0.7401 0.3274 0.8085
O ×2 at 0.2793 0.1702 0.1862
O ×2 at 0.7371 0.2043 0.0584
O ×2 at 0.2724 0.0391 0.4398
O ×2 at 0.7253 0.0897 0.3104
Volume 136.7 Å³ per formula unit, formation energy -35.17 eV per formula unit

---

Li4NiCr3O8
Space group P2/m (No. 10), 32 atoms in the conventional cell
Cell: a = 5.804 Å, b = 5.767 Å, c = 8.162 Å, β = 90.52 °
Li ×1 at 0.0000 0.0000 0.5000
Li ×1 at 0.5000 0.5000 0.0000
Li ×4 at 0.2469 0.2466 0.7553
Li ×1 at 0.5000 0.0000 0.0000
Li ×1 at 0.0000 0.5000 0.5000
Cr ×4 at 0.7502 0.7503 0.7508
Cr ×1 at 0.5000 0.0000 0.5000
Cr ×1 at 0.0000 0.5000 0.0000
Ni ×1 at 0.0000 0.0000 0.0000
Ni ×1 at 0.5000 0.5000 0.5000
O ×2 at 0.4853 0.0000 0.2584
O ×2 at 0.9842 0.5000 0.7560
O ×4 at 0.7280 0.2545 0.5069
O ×4 at 0.2413 0.7417 0.0098
O ×2 at 0.9809 0.0000 0.7466
O ×2 at 0.4848 0.5000 0.2667
Volume 136.6 Å³ per formula unit, formation energy -35.17 eV per formula unit

---

Li5NiCr3O8
Space group P4_332 (No. 212), 68 atoms in the conventional cell
Cell: a = 8.312 Å
Li ×12 at 0.6369 0.8750 0.8869
Li ×8 at 0.8043 0.3043 0.1957
Cr ×12 at 0.6250 0.8742 0.3758
Ni ×4 at 0.6250 0.3750 0.8750
O ×24 at 0.6152 0.6258 0.8863
O ×8 at 0.6179 0.1179 0.3821
Volume 143.5 Å³ per formula unit, formation energy -36.86 eV per formula unit

---

Li4NiCr3O8
Space group P-1 (No. 2), 16 atoms in the conventional cell
Cell: a = 4.979 Å, b = 5.057 Å, c = 5.778 Å, α = 72.71 °, β = 89.25 °, γ = 80.09 °
Li ×2 at 0.7539 0.5064 0.8661
Li ×2 at 0.7330 0.5027 0.3772
Cr ×1 at 0.5000 0.0000 0.0000
Cr ×2 at 0.0012 0.9962 0.2510
Ni ×1 at 0.5000 0.0000 0.5000
O ×2 at 0.8720 0.7717 0.0585
O ×2 at 0.3650 0.7623 0.2998
O ×2 at 0.6225 0.2175 0.2024
O ×2 at 0.8632 0.7806 0.5593
Volume 136.7 Å³ per formula unit, formation energy -35.16 eV per formula unit

---

Li2NiCrO4
Space group I-4m2 (No. 119), 16 atoms in the conventional cell
Cell: a = 3.973 Å, c = 8.299 Å
Li ×2 at 0.0000 0.0000 0.5000
Li ×2 at 0.5000 0.0000 0.7500
Cr ×2 at 0.5000 0.5000 0.5000
Ni ×2 at 0.0000 0.5000 0.7500
O ×4 at 0.5000 0.5000 0.2648
O ×4 at 0.5000 0.0000 0.4804
Volume 65.5 Å³ per formula unit, formation energy -15.61 eV per formula unit